# Crystal structures of LiFeP4O13 (computed, ±7 meV/atom)

a) P1, 249.2 Å³ per formula unit, relative energy 0 meV/atom; a = 8.615 Å, b = 9.968 Å, c = 12.775 Å, α = 82.4 °, β = 79.1 °, γ = 68.1 °
   Li: 4 to 5 O at 1.80–2.37 Å
   Fe: 6 O at 1.89–2.09 Å
   P: 4 O at 1.45–1.62 Å
   O: 1 to 2 P at 1.45–1.62 Å, 0 to 2 Li at 1.80–2.37 Å, 0 to 1 Fe at 1.89–2.09 Å
b) P1, 251.2 Å³ per formula unit, relative energy 4 meV/atom; a = 8.604 Å, b = 10.014 Å, c = 12.709 Å, α = 82.8 °, β = 79.9 °, γ = 69.1 °
   Li: 3 to 4 O at 1.80–2.26 Å
   Fe: 6 O at 1.92–2.08 Å
   P: 4 O at 1.45–1.64 Å
   O: 1 to 2 P at 1.45–1.64 Å, 0 to 1 Fe at 1.92–2.08 Å, 0 to 2 Li at 1.80–2.26 Å

---

# Relaxed crystal structures (±0.03 eV/atom)

### Fe7P8O28
Space group C222_1 (No. 20), 172 atoms in the conventional cell
Cell: a = 8.415 Å, b = 9.678 Å, c = 23.560 Å
Fe ×4; neighbours 6 O at 2.12–2.27 Å
Fe ×4; neighbours 6 O at 2.02–2.33 Å
Fe ×8; neighbours 5 O at 2.06–2.21 Å
Fe ×8; neighbours 6 O at 1.89–2.08 Å
Fe ×4; neighbours 6 O at 2.00–2.22 Å
P ×8; neighbours 4 O at 1.49–1.60 Å
P ×8; neighbours 4 O at 1.52–1.57 Å
P ×8; neighbours 4 O at 1.50–1.58 Å
P ×8; neighbours 4 O at 1.48–1.62 Å
O ×8; neighbours 1 P at 1.49 Å, 1 Fe at 1.92 Å
O ×8; neighbours 1 P at 1.53 Å, 2 Fe at 2.08–2.27 Å
O ×8; neighbours 1 P at 1.51 Å, 2 Fe at 2.08–2.22 Å
O ×8; neighbours 1 P at 1.52 Å, 2 Fe at 2.08–2.13 Å
O ×8; neighbours 1 P at 1.53 Å, 2 Fe at 2.06–2.08 Å
O ×8; neighbours 1 P at 1.48 Å, 1 Fe at 2.00 Å
O ×8; neighbours 1 P at 1.51 Å, 1 Fe at 1.89 Å
O ×8; neighbours 2 P at 1.58 Å
O ×8; neighbours 1 P at 1.50 Å, 1 Fe at 2.02 Å
O ×8; neighbours 1 P at 1.52 Å, 2 Fe at 2.09–2.12 Å
O ×8; neighbours 1 P at 1.54 Å, 2 Fe at 2.07–2.21 Å
O ×8; neighbours 1 P at 1.53 Å, 2 Fe at 2.02–2.14 Å
O ×8; neighbours 1 P at 1.52 Å, 2 Fe at 2.06–2.33 Å
O ×8; neighbours 2 P at 1.57–1.62 Å
Volume 479.7 Å³ per formula unit, formation energy −2.261 eV/atom

### Fe9PO12
Space group P1 (No. 1), 22 atoms in the conventional cell
Cell: a = 3.016 Å, b = 5.919 Å, c = 13.274 Å, α = 102.79 °, β = 90.34 °, γ = 90.61 °
Fe ×1; neighbours 5 O at 2.02–2.15 Å
Fe ×1; neighbours 6 O at 2.00–2.39 Å
Fe ×1; neighbours 6 O at 1.91–2.29 Å
Fe ×1; neighbours 6 O at 2.03–2.33 Å
Fe ×1; neighbours 6 O at 2.01–2.30 Å
Fe ×1; neighbours 6 O at 2.03–2.25 Å
Fe ×1; neighbours 6 O at 2.05–2.33 Å
Fe ×1; neighbours 6 O at 2.01–2.19 Å
Fe ×1; neighbours 4 O at 1.86–1.88 Å
P ×1; neighbours 4 O at 1.53–1.71 Å
O ×1; neighbours 4 Fe at 1.86–2.10 Å
O ×1; neighbours 1 P at 1.53 Å, 3 Fe at 2.24–2.26 Å
O ×1; neighbours 1 P at 1.53 Å, 3 Fe at 2.24–2.29 Å
O ×1; neighbours 4 Fe at 1.86–2.10 Å
O ×1; neighbours 6 Fe at 2.02–2.33 Å
O ×1; neighbours 6 Fe at 2.02–2.33 Å
O ×1; neighbours 5 Fe at 2.01–2.30 Å
O ×1; neighbours 6 Fe at 2.07–2.23 Å
O ×1; neighbours 5 Fe at 2.01–2.19 Å
O ×1; neighbours 5 Fe at 2.01–2.19 Å
O ×1; neighbours 2 P at 1.71 Å, 1 Fe at 2.39 Å
O ×1; neighbours 3 Fe at 1.87–1.91 Å
Volume 231.1 Å³ per formula unit, formation energy −1.533 eV/atom

---

# Crystal structures of Fe3P2O8 (±8 kJ/mol)

1) P2_1/c, 146.9 Å³ per formula unit, relative energy 25.7 kJ/mol; a = 8.715 Å, b = 9.894 Å, c = 21.213 Å, β = 105.5 °
   Fe: 5 to 6 O at 1.96–2.54 Å
   P: 4 O at 1.52–1.56 Å
   O: 1 P at 1.52–1.56 Å, 2 Fe at 1.96–2.54 Å
2) P2_1/c, 148.2 Å³ per formula unit, relative energy 0.0 kJ/mol; a = 5.999 Å, b = 4.763 Å, c = 10.377 Å, β = 91.1 °
   Fe: 6 O at 2.03–2.38 Å
   P: 4 O at 1.53–1.57 Å
   O: 1 P at 1.53–1.57 Å, 2 to 3 Fe at 2.03–2.38 Å
3) P2_1/c, 148.2 Å³ per formula unit, relative energy 22.3 kJ/mol; a = 8.811 Å, b = 11.098 Å, c = 6.153 Å, β = 99.8 °
   Fe: 5 O at 1.94–2.31 Å
   P: 4 O at 1.51–1.55 Å
   O: 1 P at 1.51–1.55 Å, 1 to 2 Fe at 1.94–2.31 Å